Relaxed crystal structures (calculated, ±0.05 eV per atom)

### Mg5Cd
Space group Amm2 (No. 38), 12 atoms in the conventional cell
Cell: a = 5.112 Å, b = 3.184 Å, c = 16.217 Å
Mg ×2 at 0.5000 0.0000 0.9996
Mg ×2 at 0.5000 0.0000 0.6687
Mg ×2 at 0.5000 0.5000 0.8332
Mg ×2 at 0.0000 0.0000 0.8851
Mg ×2 at 0.0000 0.0000 0.5575
Cd ×2 at 0.0000 0.5000 0.7226
Volume 132.0 Å³ per formula unit, formation energy -0.15 eV per formula unit

---

### MgY2Si2
Space group P4/mbm (No. 127), 10 atoms in the conventional cell
Cell: a = 7.135 Å, c = 4.190 Å
Y ×4 at 0.6783 0.1783 0.5000
Mg ×2 at 0.0000 0.0000 0.0000
Si ×4 at 0.1184 0.6184 0.0000
Volume 106.7 Å³ per formula unit, formation energy -3.98 eV per formula unit

---

### CsLaZnTe3
Space group Cmcm (No. 63), 24 atoms in the conventional cell
Cell: a = 4.518 Å, b = 16.536 Å, c = 12.057 Å
Cs ×4 at 0.5000 0.2426 0.7500
La ×4 at 0.0000 0.0000 0.0000
Zn ×4 at 0.5000 0.0404 0.2500
Te ×4 at 0.5000 0.4408 0.2500
Te ×8 at 0.0000 0.3721 0.5660
Volume 225.2 Å³ per formula unit, formation energy -8.06 eV per formula unit

---

### RbFeBr4
Space group P2_1/c (No. 14), 24 atoms in the conventional cell
Cell: a = 7.670 Å, b = 10.949 Å, c = 12.083 Å, β = 125.58 °
Rb ×4 at 0.0192 0.8043 0.7018
Fe ×4 at 0.4368 0.9467 0.1883
Br ×4 at 0.6209 0.6234 0.4365
Br ×4 at 0.2758 0.7736 0.0513
Br ×4 at 0.2967 0.9676 0.3156
Br ×4 at 0.8088 0.5865 0.8353
Volume 206.3 Å³ per formula unit, formation energy -6.98 eV per formula unit


Relaxed crystal structures (±5 kJ/mol per atom)

### ErAl2Ge2
Space group P-3m1 (No. 164), 5 atoms in the conventional cell
Cell: a = 4.217 Å, c = 6.537 Å
Er ×1 at 0.0000 0.0000 0.0000; neighbours 6 Ge at 2.95 Å, 6 Al at 3.36 Å, 6 Er at 4.22 Å
Al ×2 at 0.6667 0.3333 0.3546; neighbours 4 Ge at 2.52–2.56 Å, 3 Er at 3.36 Å
Ge ×2 at 0.6667 0.3333 0.7465; neighbours 4 Al at 2.52–2.56 Å, 3 Er at 2.95 Å
Volume 100.6 Å³ per formula unit, formation energy -226 kJ/mol

---

### GdCuSi
Space group P6_3/mmc (No. 194), 6 atoms in the conventional cell
Cell: a = 4.152 Å, c = 7.573 Å
Gd ×2 at 0.0000 0.0000 0.5000; neighbours 6 Cu at 3.05 Å, 6 Si at 3.05 Å, 8 Gd at 3.79–4.15 Å
Cu ×2 at 0.6667 0.3333 0.7500; neighbours 3 Si at 2.40 Å, 6 Gd at 3.05 Å
Si ×2 at 0.3333 0.6667 0.7500; neighbours 3 Cu at 2.40 Å, 6 Gd at 3.05 Å
Volume 56.5 Å³ per formula unit, formation energy -199 kJ/mol

---

### Ti3H4O8
Space group P-1 (No. 2), 30 atoms in the conventional cell
Cell: a = 3.733 Å, b = 9.233 Å, c = 10.295 Å, α = 103.20 °, β = 100.42 °, γ = 90.08 °
Ti ×2 at 0.2395 0.2110 0.4744; neighbours 6 O at 1.73–2.30 Å
Ti ×2 at 0.1868 0.5020 0.3792; neighbours 6 O at 1.74–2.22 Å
Ti ×2 at 0.1423 0.8237 0.2886; neighbours 6 O at 1.75–2.20 Å
H ×2 at 0.2207 0.9779 0.8979; neighbours 1 O at 0.97 Å
H ×2 at 0.7879 0.4533 0.8572; neighbours 1 O at 0.96 Å
H ×2 at 0.8765 0.1858 0.1745; neighbours 1 O at 0.97 Å
H ×2 at 0.8465 0.1489 0.9658; neighbours 1 O at 1.01 Å
O ×2 at 0.1901 0.0285 0.3820; neighbours 2 Ti at 1.73–1.91 Å
O ×2 at 0.3326 0.1899 0.6668; neighbours 3 Ti at 1.92–2.00 Å
O ×2 at 0.1577 0.3092 0.3199; neighbours 2 Ti at 1.74–1.98 Å
O ×2 at 0.2861 0.4624 0.5713; neighbours 4 Ti at 1.93–2.30 Å
O ×2 at 0.1075 0.5863 0.2214; neighbours 1 H at 0.96 Å, 2 Ti at 1.93–2.14 Å
O ×2 at 0.2366 0.7437 0.4767; neighbours 4 Ti at 1.95–2.22 Å
O ×2 at 0.0707 0.8424 0.1204; neighbours 1 H at 1.01 Å, 1 Ti at 1.75 Å
O ×2 at 0.7246 0.1227 0.0948; neighbours 2 H at 0.97 Å
Volume 169.7 Å³ per formula unit, formation energy -3392 kJ/mol

---

### CaZn13
Space group Fm-3c (No. 226), 112 atoms in the conventional cell
Cell: a = 12.165 Å
Ca ×8 at 0.7500 0.7500 0.7500; neighbours 24 Zn at 3.53 Å
Zn ×96 at 0.6798 0.8797 0.5000; neighbours 10 Zn at 2.54–2.93 Å, 2 Ca at 3.53 Å
Zn ×8 at 0.5000 0.0000 0.0000; neighbours 12 Zn at 2.63 Å
Volume 225.1 Å³ per formula unit, formation energy -180 kJ/mol

---

### Na4YScSi2SO12
Space group P1 (No. 1), 126 atoms in the conventional cell
Cell: a = 9.173 Å, b = 9.174 Å, c = 22.040 Å, α = 88.92 °, β = 88.98 °, γ = 60.46 °
Na: neighbours 6 to 9 O at 2.28–3.03 Å
Y: neighbours 6 O at 2.13–2.44 Å
Sc: neighbours 6 O at 1.97–2.38 Å
Si: neighbours 4 O at 1.61–1.64 Å
S: neighbours 4 O at 1.46–1.48 Å
O: neighbours 0 to 1 S at 1.46–1.48 Å, 0 to 1 Sc at 1.97–2.38 Å, 0 to 4 Na at 2.28–3.03 Å, 0 to 1 Si at 1.61–1.64 Å, 0 to 1 Y at 2.13–2.44 Å
Volume 268.9 Å³ per formula unit, formation energy -5737 kJ/mol

---

### Zr4Co7Ge6
Space group Im-3m (No. 229), 34 atoms in the conventional cell
Cell: a = 7.850 Å
Zr ×8 at 0.2500 0.2500 0.2500; neighbours 8 Co at 2.78–3.40 Å, 6 Ge at 2.83 Å, 6 Zr at 3.93 Å
Co ×2 at 0.0000 0.0000 0.0000; neighbours 6 Ge at 2.50 Å, 8 Zr at 3.40 Å
Co ×12 at 0.0000 0.2500 0.5000; neighbours 4 Ge at 2.43 Å, 4 Co at 2.78 Å, 4 Zr at 2.78 Å
Ge ×12 at 0.5000 0.5000 0.1815; neighbours 5 Co at 2.43–2.50 Å, 4 Zr at 2.83 Å, 1 Ge at 2.85 Å
Volume 241.9 Å³ per formula unit, formation energy -1112 kJ/mol

---

### FeOF
Space group Pm (No. 6), 36 atoms in the conventional cell
Cell: a = 9.231 Å, b = 3.025 Å, c = 13.839 Å, β = 90.14 °
Fe ×1 at 0.9924 0.5000 0.9954; neighbours 1 O at 1.82 Å, 5 F at 1.98 Å
Fe ×1 at 0.5053 0.5000 0.9912; neighbours 4 O at 1.93 Å, 2 F at 2.11 Å
Fe ×1 at 0.7521 0.0000 0.8459; neighbours 3 O at 1.85–1.94 Å, 3 F at 2.06 Å
Fe ×1 at 0.2783 0.0000 0.8344; neighbours 3 O at 1.87 Å, 3 F at 2.12–2.18 Å
Fe ×1 at 0.0043 0.5000 0.6548; neighbours 3 O at 1.88–1.90 Å, 3 F at 2.09 Å
Fe ×1 at 0.4882 0.5000 0.6663; neighbours 3 O at 1.88–1.91 Å, 3 F at 2.07–2.09 Å
Fe ×1 at 0.2561 0.0000 0.5145; neighbours 3 O at 1.89 Å, 3 F at 2.06–2.09 Å
Fe ×1 at 0.7751 0.0000 0.4992; neighbours 3 O at 1.85–1.91 Å, 3 F at 2.11 Å
Fe ×1 at 0.9959 0.5000 0.3299; neighbours 4 O at 1.97 Å, 2 F at 2.05–2.07 Å
Fe ×1 at 0.5014 0.5000 0.3238; neighbours 3 O at 1.89 Å, 3 F at 2.06–2.08 Å
Fe ×1 at 0.7152 0.0000 0.1632; neighbours 3 O at 1.87–1.89 Å, 3 F at 2.08–2.20 Å
Fe ×1 at 0.2497 0.0000 0.1837; neighbours 3 O at 1.85–1.89 Å, 3 F at 2.10–2.17 Å
O ×1 at 0.5948 0.0000 0.9290; neighbours 3 Fe at 1.85–1.93 Å
O ×1 at 0.8526 0.5000 0.9020; neighbours 3 Fe at 1.82–1.94 Å
O ×1 at 0.3421 0.5000 0.9030; neighbours 3 Fe at 1.88–1.94 Å
O ×1 at 0.4100 0.0000 0.7319; neighbours 3 Fe at 1.87–1.91 Å
O ×1 at 0.1025 0.0000 0.6044; neighbours 3 Fe at 1.89 Å
O ×1 at 0.8485 0.5000 0.5674; neighbours 3 Fe at 1.88–1.91 Å
O ×1 at 0.3562 0.5000 0.5630; neighbours 3 Fe at 1.88–1.89 Å
O ×1 at 0.8986 0.0000 0.3937; neighbours 3 Fe at 1.85–1.97 Å
O ×1 at 0.5993 0.0000 0.2736; neighbours 3 Fe at 1.87–1.90 Å
O ×1 at 0.0905 0.0000 0.2647; neighbours 3 Fe at 1.85–1.97 Å
O ×1 at 0.3472 0.5000 0.2334; neighbours 3 Fe at 1.89 Å
O ×1 at 0.6437 0.5000 0.0971; neighbours 3 Fe at 1.89–1.94 Å
F ×1 at 0.0972 0.0000 0.9355; neighbours 3 Fe at 1.98–2.18 Å
F ×1 at 0.6635 0.5000 0.7626; neighbours 3 Fe at 2.07–2.09 Å
F ×1 at 0.1474 0.5000 0.7724; neighbours 3 Fe at 2.09–2.12 Å
F ×1 at 0.9043 0.0000 0.7367; neighbours 3 Fe at 2.06–2.11 Å
F ×1 at 0.6049 0.0000 0.6011; neighbours 3 Fe at 2.07–2.11 Å
F ×1 at 0.6424 0.5000 0.4397; neighbours 3 Fe at 2.06–2.11 Å
F ×1 at 0.1558 0.5000 0.4349; neighbours 3 Fe at 2.07–2.09 Å
F ×1 at 0.3975 0.0000 0.4000; neighbours 3 Fe at 2.06–2.08 Å
F ×1 at 0.8428 0.5000 0.2225; neighbours 3 Fe at 2.05–2.08 Å
F ×1 at 0.1468 0.5000 0.0950; neighbours 3 Fe at 1.98–2.17 Å
F ×1 at 0.9051 0.0000 0.0680; neighbours 3 Fe at 1.99–2.20 Å
F ×1 at 0.3924 0.0000 0.0662; neighbours 3 Fe at 2.10 Å
Volume 32.2 Å³ per formula unit, formation energy -604 kJ/mol

---

### Li11Fe5O2F22
Space group P1 (No. 1), 40 atoms in the conventional cell
Cell: a = 5.081 Å, b = 8.572 Å, c = 9.269 Å, α = 90.82 °, β = 90.44 °, γ = 90.44 °
Li ×1 at 0.8236 0.1472 0.4452; neighbours 4 F at 1.84 Å
Li ×1 at 0.1647 0.1573 0.1406; neighbours 5 F at 1.87–2.23 Å, 1 O at 2.03 Å
Li ×1 at 0.3300 0.3548 0.8576; neighbours 6 F at 1.88–2.31 Å
Li ×1 at 0.6579 0.3341 0.1468; neighbours 6 F at 1.88–2.21 Å
Li ×1 at 0.3197 0.3430 0.4403; neighbours 4 F at 1.81–1.85 Å
Li ×1 at 0.6661 0.6543 0.9417; neighbours 4 F at 1.81–1.85 Å
Li ×1 at 0.3330 0.6664 0.6332; neighbours 6 F at 1.95–2.08 Å
Li ×1 at 0.6685 0.6593 0.3570; neighbours 6 F at 1.92–2.29 Å
Li ×1 at 0.1841 0.8525 0.3512; neighbours 5 F at 1.91–2.15 Å
Li ×1 at 0.8401 0.8405 0.6308; neighbours 5 F at 1.98–2.10 Å, 1 O at 2.00 Å
Li ×1 at 0.1686 0.8434 0.9418; neighbours 3 F at 1.83–1.86 Å, 1 O at 1.90 Å
Fe ×1 at 0.3568 0.0132 0.6360; neighbours 1 O at 1.81 Å, 5 F at 1.92–2.02 Å
Fe ×1 at 0.8273 0.1416 0.8649; neighbours 2 O at 1.80–1.85 Å, 4 F at 1.99–2.31 Å
Fe ×1 at 0.8394 0.4876 0.6327; neighbours 6 F at 1.89–1.96 Å
Fe ×1 at 0.1573 0.5172 0.1353; neighbours 6 F at 1.88–2.06 Å
Fe ×1 at 0.6856 0.9755 0.1346; neighbours 1 O at 1.86 Å, 5 F at 1.89–2.25 Å
O ×1 at 0.6600 0.0128 0.7389; neighbours 2 Fe at 1.80 Å, 1 Li at 2.00 Å
O ×1 at 0.9576 0.0124 0.0064; neighbours 2 Fe at 1.85 Å, 2 Li at 1.90–2.03 Å
F ×1 at 0.1660 0.1697 0.7617; neighbours 1 Li at 1.98 Å, 2 Fe at 1.99–2.02 Å
F ×1 at 0.4794 0.1683 0.5043; neighbours 2 Li at 1.81–1.85 Å, 1 Fe at 1.92 Å
F ×1 at 0.5257 0.1753 0.0067; neighbours 3 Li at 1.98–2.31 Å, 2 Fe at 2.05–2.25 Å
F ×1 at 0.8230 0.1588 0.2469; neighbours 3 Li at 1.84–2.00 Å, 1 Fe at 1.99 Å
F ×1 at 0.3169 0.3439 0.2405; neighbours 3 Li at 1.85–1.99 Å, 1 Fe at 1.97 Å
F ×1 at 0.0129 0.3351 0.0106; neighbours 2 Fe at 2.06–2.31 Å, 3 Li at 2.10–2.21 Å
F ×1 at 0.9792 0.3320 0.5090; neighbours 2 Li at 1.85 Å, 1 Fe at 1.89 Å
F ×1 at 0.6875 0.3391 0.7687; neighbours 2 Fe at 1.96–2.05 Å, 1 Li at 2.01 Å
F ×1 at 0.4626 0.4918 0.0114; neighbours 3 Li at 1.85–2.11 Å, 1 Fe at 1.95 Å
F ×1 at 0.1606 0.5001 0.7385; neighbours 2 Li at 1.88–1.95 Å, 1 Fe at 1.90 Å
F ×1 at 0.8391 0.5006 0.2387; neighbours 2 Li at 1.88–1.95 Å, 1 Fe at 1.89 Å
F ×1 at 0.5278 0.5055 0.5114; neighbours 3 Li at 1.85–2.09 Å, 1 Fe at 1.94 Å
F ×1 at 0.3230 0.6612 0.2624; neighbours 1 Fe at 1.88 Å, 2 Li at 1.96 Å
F ×1 at 0.0093 0.6614 0.0059; neighbours 2 Li at 1.84–1.86 Å, 1 Fe at 1.89 Å
F ×1 at 0.9788 0.6583 0.5193; neighbours 1 Fe at 1.95 Å, 3 Li at 2.00–2.17 Å
F ×1 at 0.6730 0.6540 0.7435; neighbours 3 Li at 1.84–2.10 Å, 1 Fe at 1.95 Å
F ×1 at 0.1750 0.8449 0.7416; neighbours 3 Li at 1.86–2.00 Å, 1 Fe at 1.98 Å
F ×1 at 0.4848 0.8340 0.5149; neighbours 4 Li at 1.97–2.29 Å, 1 Fe at 2.01 Å
F ×1 at 0.5061 0.8286 0.0098; neighbours 2 Li at 1.81 Å, 1 Fe at 1.92 Å
F ×1 at 0.8343 0.8332 0.2650; neighbours 1 Fe at 1.89 Å, 2 Li at 1.92–1.95 Å
F ×1 at 0.0388 0.9889 0.5087; neighbours 3 Li at 1.85–2.01 Å, 1 Fe at 2.00 Å
F ×1 at 0.3559 0.0019 0.2335; neighbours 2 Li at 1.87–1.91 Å, 1 Fe at 1.93 Å
Volume 403.6 Å³ per formula unit, formation energy -10981 kJ/mol